## Polymorphs of ZnMoF5 (computed, ±1.1 kcal/mol)

a) C2/c, 94.1 Å³ per formula unit, energy above the lowest 0.0 kcal/mol
   Zn: 4 F at 1.91–1.99 Å
   Mo: 6 F at 2.03–2.06 Å
   F: 2 Mo at 2.06 Å
   F: 1 Zn at 1.91 Å, 1 Mo at 2.03 Å
   F: 1 Zn at 1.99 Å, 1 Mo at 2.03 Å

b) P2_1/c, 96.6 Å³ per formula unit, energy above the lowest 0.8 kcal/mol
   Zn: 5 F at 1.90–2.18 Å
   Mo: 6 F at 2.01–2.06 Å
   F: 1 Zn at 1.95 Å, 1 Mo at 2.04 Å
   F: 2 Zn at 2.01–2.18 Å, 1 Mo at 2.06 Å
   F: 1 Zn at 1.92 Å, 1 Mo at 2.01 Å
   F: 1 Zn at 1.90 Å, 1 Mo at 2.04 Å
   F: 2 Mo at 2.05 Å